## Ce2S3 with sulfides of the alkaline earth metals (calculated, ±4 kcal/mol)

| element | reaction | reaction energy per formula unit formed (kcal/mol) |
| --- | --- | --- |
| Ca | CaS + Ce2S3 = CaCe2S4 | 2 |
| Sr | SrS + Ce2S3 = SrCe2S4 | -1 |
| Ba | BaS + Ce2S3 = BaCe2S4 | 1 |


## Dy2S3 with sulfides of the alkaline earth metals (±0.16 eV)

| element | reaction | reaction energy per formula unit formed (eV) |
| --- | --- | --- |
| Mg | MgS + Dy2S3 -> MgDy2S4 | 0.12 |
| Ca | CaS + Dy2S3 -> CaDy2S4 | 0.13 |
| Sr | SrS + Dy2S3 -> SrDy2S4 | -0.24 |
| Ba | BaS + Dy2S3 -> BaDy2S4 | -0.52 |


## Er2S3 with sulfides of the alkaline earth metals (±4 kcal/mol)

element	reaction	energy per formula unit of product (kcal/mol)	change in volume (%)
Mg	MgS + Er2S3 = MgEr2S4	1	6.4
Ca	CaS + Er2S3 = CaEr2S4	−2	7.9
Sr	SrS + Er2S3 = SrEr2S4	−8	5.6
Ba	BaS + Er2S3 = BaEr2S4	−14	3.9


## Er2Se3 with selenides of the alkaline earth metals (±5 kcal/mol)

| element | reaction | reaction energy per formula unit formed (kcal/mol) |
| --- | --- | --- |
| Mg | MgSe + Er2Se3 -> MgEr2Se4 | −1 |
| Sr | SrSe + Er2Se3 -> SrEr2Se4 | −8 |
| Ba | BaSe + Er2Se3 -> BaEr2Se4 | −14 |